## Crystal structures (computed, ±0.03 eV/atom)

### Bi2TiO5
Space group Cmc2_1 (No. 36), 32 atoms in the conventional cell
Cell: a = 15.878 Å, b = 5.532 Å, c = 5.485 Å
Ti ×4 at 0.0000 0.1913 0.2350
Bi ×8 at 0.6688 0.2074 0.2637
O ×8 at 0.5946 0.8512 0.1643
O ×8 at 0.7452 0.0265 0.9810
O ×4 at 0.5000 0.4096 0.0560
Volume 120.4 Å³ per formula unit, formation energy -1.966 eV/atom

### Bi2Ti2O7
Space group Cc (No. 9), 44 atoms in the conventional cell
Cell: a = 10.438 Å, b = 10.181 Å, c = 7.394 Å, β = 133.93 °
Ti ×4 at 0.6171 0.2402 0.7467
Ti ×4 at 0.3821 0.4934 0.2602
Bi ×4 at 0.3163 0.0007 0.6822
Bi ×4 at 0.1485 0.2939 0.7639
O ×4 at 0.0823 0.1165 0.3920
O ×4 at 0.2028 0.6326 0.0345
O ×4 at 0.3158 0.1308 0.9228
O ×4 at 0.2109 0.3674 0.1476
O ×4 at 0.8950 0.3260 0.0269
O ×4 at 0.5823 0.6193 0.0236
O ×4 at 0.3716 0.4300 0.9996
Volume 141.5 Å³ per formula unit, formation energy -2.345 eV/atom

### Bi2TiO6
Space group I4mm (No. 107), 18 atoms in the conventional cell
Cell: a = 5.367 Å, c = 9.188 Å
Ti ×2 at 0.5000 0.5000 0.7103
Bi ×4 at 0.5000 0.0000 0.5113
O ×2 at 0.0000 0.0000 0.8873
O ×2 at 0.5000 0.5000 0.9000
O ×8 at 0.7373 0.7373 0.6338
Volume 132.3 Å³ per formula unit, formation energy -1.359 eV/atom

### Bi2TiO6
Space group Cm (No. 8), 18 atoms in the conventional cell
Cell: a = 7.583 Å, b = 8.428 Å, c = 3.898 Å, β = 100.83 °
Ti ×2 at 0.0135 0.0000 0.6442
Bi ×4 at 0.7560 0.2211 0.0155
O ×4 at 0.4725 0.2730 0.6884
O ×2 at 0.2448 0.0000 0.7801
O ×2 at 0.6099 0.0000 0.2782
O ×2 at 0.9572 0.0000 0.1503
O ×2 at 0.7177 0.0000 0.6325
Volume 122.3 Å³ per formula unit, formation energy -1.567 eV/atom